Crystal structures (calculated, machine-learned potential, ±0.05 eV/atom)

### MgCu2Ga4O8
Space group P1 (No. 1), 15 atoms in the conventional cell
Cell: a = 5.141 Å, b = 6.022 Å, c = 6.063 Å, α = 60.77 °, β = 85.85 °, γ = 84.53 °
Mg ×1 at 0.0824 0.5513 0.1505
Ga ×1 at 0.6039 0.2707 0.3764
Ga ×1 at 0.6024 0.8454 0.2877
Ga ×1 at 0.6035 0.7574 0.8677
Ga ×1 at 0.1279 0.9862 0.5708
Cu ×1 at 0.3354 0.3638 0.7799
Cu ×1 at 0.8528 0.3142 0.8002
O ×1 at 0.7922 0.8673 0.5335
O ×1 at 0.3527 0.1002 0.2762
O ×1 at 0.9291 0.2960 0.4955
O ×1 at 0.4182 0.6003 0.2737
O ×1 at 0.7758 0.4210 0.0427
O ×1 at 0.8341 0.8653 0.0333
O ×1 at 0.4145 0.0976 0.7022
O ×1 at 0.2750 0.6633 0.8097
Volume 163.0 Å³ per formula unit, formation energy −1.933 eV/atom

### Mg17AuAl11
Space group Cm (No. 8), 58 atoms in the conventional cell
Cell: a = 10.438 Å, b = 14.693 Å, c = 9.051 Å, β = 125.00 °
Mg ×2 at 0.3451 0.0000 0.3440
Mg ×2 at 0.3125 0.0000 0.7058
Mg ×2 at 0.6076 0.0000 0.2870
Mg ×2 at 0.0033 0.0000 0.6623
Mg ×2 at 0.0000 0.0000 0.0040
Mg ×4 at 0.5438 0.1387 0.0008
Mg ×4 at 0.8414 0.1539 0.3928
Mg ×4 at 0.4429 0.1588 0.6008
Mg ×4 at 0.8276 0.1713 0.0020
Mg ×4 at 0.1982 0.1977 0.6845
Mg ×4 at 0.5164 0.1993 0.3169
Al ×2 at 0.6322 0.0000 0.8198
Al ×4 at 0.2781 0.0911 0.0022
Al ×4 at 0.5876 0.5918 0.3631
Al ×4 at 0.7261 0.0933 0.6340
Al ×4 at 0.4995 0.6839 0.8176
Al ×4 at 0.6842 0.6845 0.1879
Au ×2 at 0.8076 0.0000 0.1720
Volume 568.5 Å³ per formula unit, formation energy −0.070 eV/atom

### Li2CoV3O8
Space group P1 (No. 1), 56 atoms in the conventional cell
Cell: a = 8.100 Å, b = 8.129 Å, c = 8.243 Å, α = 90.51 °, β = 90.02 °, γ = 90.01 °
Li ×1 at 0.0011 0.0022 0.0003
Li ×1 at 0.2511 0.7474 0.2501
Li ×1 at 0.7516 0.2509 0.2480
Li ×1 at 0.5001 0.9985 0.4990
Li ×1 at 0.0017 0.5017 0.4993
Li ×1 at 0.7491 0.7500 0.7449
Li ×1 at 0.2498 0.2492 0.7528
Li ×1 at 0.5008 0.4959 0.0009
V ×1 at 0.6175 0.8821 0.1315
V ×1 at 0.8833 0.6338 0.1299
V ×1 at 0.1288 0.3751 0.1240
V ×1 at 0.6242 0.6289 0.3773
V ×1 at 0.3848 0.3671 0.3782
V ×1 at 0.1240 0.1139 0.3681
V ×1 at 0.3740 0.6191 0.6337
V ×1 at 0.1223 0.8735 0.6256
V ×1 at 0.8675 0.1292 0.6181
V ×1 at 0.3655 0.8788 0.8769
V ×1 at 0.6253 0.1253 0.8751
V ×1 at 0.8743 0.3853 0.8687
Co ×1 at 0.3755 0.1210 0.1285
Co ×1 at 0.8753 0.8781 0.3713
Co ×1 at 0.6249 0.3729 0.6225
Co ×1 at 0.1276 0.6220 0.8749
O ×1 at 0.3816 0.8842 0.1141
O ×1 at 0.6163 0.1080 0.1193
O ×1 at 0.8825 0.3972 0.1135
O ×1 at 0.8641 0.8622 0.1348
O ×1 at 0.1159 0.6203 0.1073
O ×1 at 0.6329 0.6444 0.1377
O ×1 at 0.3679 0.3563 0.1417
O ×1 at 0.1412 0.1300 0.1381
O ×1 at 0.6415 0.8720 0.3621
O ×1 at 0.8657 0.6407 0.3634
O ×1 at 0.1414 0.3564 0.3660
O ×1 at 0.6094 0.3779 0.3866
O ×1 at 0.3643 0.1307 0.3599
O ×1 at 0.3801 0.6120 0.3974
O ×1 at 0.1150 0.8899 0.3803
O ×1 at 0.8839 0.1151 0.3836
O ×1 at 0.6122 0.6060 0.6136
O ×1 at 0.3876 0.3819 0.6159
O ×1 at 0.1059 0.1172 0.6120
O ×1 at 0.1336 0.6357 0.6412
O ×1 at 0.8827 0.8898 0.6029
O ×1 at 0.3646 0.8642 0.6392
O ×1 at 0.6415 0.1351 0.6299
O ×1 at 0.8623 0.3701 0.6355
O ×1 at 0.3659 0.6310 0.8591
O ×1 at 0.1396 0.8604 0.8703
O ×1 at 0.8684 0.1461 0.8625
O ×1 at 0.3836 0.1126 0.8957
O ×1 at 0.6369 0.3660 0.8533
O ×1 at 0.6056 0.8828 0.8875
O ×1 at 0.8896 0.6135 0.8865
O ×1 at 0.1163 0.3880 0.8890
Volume 135.7 Å³ per formula unit, formation energy −2.292 eV/atom

Crystal structure (±0.03 eV per atom)

Co3O2F4
Space group Pmn2_1 (No. 31), 18 atoms in the conventional cell
Cell: a = 9.253 Å, b = 4.549 Å, c = 4.570 Å
Co ×4 at 0.1741 0.2853 0.0172
Co ×2 at 0.5000 0.2557 0.9790
O ×4 at 0.3335 0.4482 0.7968
F ×2 at 0.0000 0.4503 0.8012
F ×2 at 0.5000 0.9391 0.6825
F ×4 at 0.1654 0.9616 0.7047
Volume 96.2 Å³ per formula unit, formation energy -16.13 eV per formula unit